## Reactions of MgO with oxides of group 6 (computed, ±2 kcal/mol)

| element | reaction | energy per formula unit of product (kcal/mol) | change in volume (%) |
| --- | --- | --- | --- |
| Cr | CrO3 + MgO ⟶ MgCrO4 | -20 | -5.0 |
| Mo | MoO3 + MgO ⟶ MgMoO4 | -13 | 16.5 |
| W | WO3 + MgO ⟶ MgWO4 | -17 | -7.7 |

## Reactions of MgSe with selenides of group 14 (±5 kcal/mol)

| element | reaction | reaction energy per formula unit formed (kcal/mol) |
| --- | --- | --- |
| Si | SiSe2 + 2 MgSe ⟶ Mg2SiSe4 | -5 |
| Ge | GeSe2 + 2 MgSe ⟶ Mg2GeSe4 | -4 |
| Sn | SnSe2 + 2 MgSe ⟶ Mg2SnSe4 | 0 |

## Reactions of MgO with oxides of group 5 (±0.15 eV)

| element | reaction | reaction energy per formula unit formed (eV) |
| --- | --- | --- |
| V | V2O5 + MgO → MgV2O6 | -0.52 |
| Nb | Nb2O5 + MgO → MgNb2O6 | -0.71 |
| Ta | Ta2O5 + MgO → MgTa2O6 | -0.58 |

## Reactions of MnO with oxides of group 6 (±2 kcal/mol)

{"element": "Cr", "reaction": "CrO3 + MnO -> MnCrO4", "reaction energy per formula unit formed (kcal/mol)": "-26"}
{"element": "Mo", "reaction": "MoO3 + MnO -> MnMoO4", "reaction energy per formula unit formed (kcal/mol)": "-19"}
{"element": "W", "reaction": "WO3 + MnO -> MnWO4", "reaction energy per formula unit formed (kcal/mol)": "-20"}

## Reactions of MnO with oxides of group 14 (±1.9 kcal/mol)

- C: reaction CO2 + MnO → MnCO3, reaction energy per formula unit formed -22 kcal/mol, change in volume -19.6 %
- Si: reaction SiO2 + MnO → MnSiO3, reaction energy per formula unit formed -7 kcal/mol, change in volume -2.9 %
- Ge: reaction GeO2 + MnO → MnGeO3, reaction energy per formula unit formed -8 kcal/mol, change in volume 19.6 %
- Sn: reaction SnO2 + MnO → MnSnO3, reaction energy per formula unit formed -3 kcal/mol, change in volume 3.9 %
- Pb: reaction PbO2 + MnO → PbMnO3, reaction energy per formula unit formed -19 kcal/mol, change in volume -5.3 %

## Reactions of MnO with oxides of group 4 (±8 kJ/mol)

element  reaction             reaction energy per formula unit formed (kJ/mol)
Ti       TiO2 + MnO ⟶ MnTiO3  -38
Zr       ZrO2 + MnO ⟶ MnZrO3  14
Hf       HfO2 + MnO ⟶ MnHfO3  21